## Crystal structures (computed, ±3 kJ/mol per atom)

### Ca2AlTiSi2O9F
Space group P1 (No. 1), 16 atoms in the conventional cell
Cell: a = 5.346 Å, b = 5.403 Å, c = 7.004 Å, α = 104.61 °, β = 104.15 °, γ = 105.92 °
Ca ×1 at 0.1710 0.8395 0.7603; neighbours 1 F at 2.26 Å, 6 O at 2.36–2.65 Å
Ca ×1 at 0.8306 0.1625 0.2374; neighbours 8 O at 2.27–3.14 Å
Ti ×1 at 0.5064 0.4929 0.4796; neighbours 5 O at 1.71–2.00 Å, 1 F at 2.07 Å
Al ×1 at 0.5004 0.5000 0.0031; neighbours 1 F at 1.81 Å, 5 O at 1.81–1.94 Å
Si ×1 at 0.1781 0.8106 0.2447; neighbours 4 O at 1.62–1.65 Å
Si ×1 at 0.8204 0.1902 0.7571; neighbours 4 O at 1.62–1.64 Å
O ×1 at 0.6045 0.1971 0.8850; neighbours 1 Si at 1.63 Å, 1 Al at 1.93 Å, 2 Ca at 2.36–2.55 Å
O ×1 at 0.1868 0.6083 0.3847; neighbours 1 Si at 1.65 Å, 1 Ti at 2.00 Å, 2 Ca at 2.40–2.65 Å
O ×1 at 0.3923 0.8061 0.1141; neighbours 1 Si at 1.63 Å, 1 Al at 1.94 Å, 2 Ca at 2.38–2.55 Å
O ×1 at 0.8157 0.3921 0.6178; neighbours 1 Si at 1.64 Å, 1 Ti at 1.99 Å, 2 Ca at 2.40–2.67 Å
O ×1 at 0.2506 0.1187 0.4087; neighbours 1 Si at 1.64 Å, 1 Ti at 1.96 Å, 1 Ca at 2.38 Å
O ×1 at 0.1286 0.2617 0.9143; neighbours 1 Si at 1.62 Å, 1 Al at 1.89 Å, 2 Ca at 2.36–3.14 Å
O ×1 at 0.7451 0.8788 0.6012; neighbours 1 Si at 1.63 Å, 1 Ti at 1.95 Å, 1 Ca at 2.37 Å
O ×1 at 0.8710 0.7407 0.0847; neighbours 1 Si at 1.62 Å, 1 Al at 1.90 Å, 1 Ca at 2.35 Å
O ×1 at 0.5722 0.4330 0.2482; neighbours 1 Ti at 1.71 Å, 1 Al at 1.81 Å, 1 Ca at 2.27 Å
F ×1 at 0.4262 0.5680 0.7591; neighbours 1 Al at 1.81 Å, 1 Ti at 2.07 Å, 1 Ca at 2.26 Å
Volume 177.2 Å³ per formula unit, formation energy −5370 kJ/mol

### MgFe2W2O8
Space group P2 (No. 3), 13 atoms in the conventional cell
Cell: a = 4.874 Å, b = 5.836 Å, c = 5.072 Å, β = 92.57 °
Mg ×1 at 0.0000 0.9204 0.5000; neighbours 6 O at 2.01–2.12 Å
Fe ×1 at 0.5000 0.6245 0.5000; neighbours 6 O at 1.98–2.36 Å
Fe ×1 at 0.0000 0.3716 0.5000; neighbours 6 O at 2.05–2.34 Å
W ×1 at 0.5000 0.1701 0.0000; neighbours 6 O at 1.85–2.14 Å
W ×1 at 0.0000 0.8217 0.0000; neighbours 6 O at 1.91–2.15 Å
O ×2 at 0.1528 0.6403 0.2831; neighbours 1 W at 1.91 Å, 2 Fe at 1.98–2.07 Å, 1 Mg at 2.12 Å
O ×2 at 0.3434 0.3655 0.7485; neighbours 1 W at 1.85 Å, 2 Fe at 2.05–2.13 Å
O ×2 at 0.1875 0.0988 0.2203; neighbours 2 W at 1.97–2.15 Å, 1 Mg at 2.01 Å, 1 Fe at 2.34 Å
O ×2 at 0.3051 0.8944 0.7842; neighbours 2 W at 1.93–2.14 Å, 1 Mg at 2.03 Å, 1 Fe at 2.36 Å
Volume 144.1 Å³ per formula unit, formation energy −2351 kJ/mol

### PbS
Space group P2_1/m (No. 11), 8 atoms in the conventional cell
Cell: a = 5.828 Å, b = 3.926 Å, c = 9.913 Å, β = 90.71 °
Pb ×2 at 0.7594 0.2500 0.3822; neighbours 4 S at 2.67–2.99 Å
Pb ×2 at 0.2415 0.2500 0.1085; neighbours 6 S at 2.72–3.25 Å
S ×2 at 0.7579 0.2500 0.0809; neighbours 5 Pb at 2.72–3.02 Å
S ×2 at 0.0626 0.7500 0.3463; neighbours 5 Pb at 2.67–3.25 Å
Volume 56.7 Å³ per formula unit, formation energy −79 kJ/mol